Relaxed crystal structures (computed, ±0.05 eV/atom)

CsFeH4Cl3O2
Space group Pcca (No. 54), 44 atoms in the conventional cell
Cell: a = 8.897 Å, b = 7.128 Å, c = 11.289 Å
Cs ×4 at 0.7500 0.0000 0.8537; neighbours 8 Cl at 3.44–3.62 Å, 4 O at 3.62–3.72 Å
Fe ×4 at 0.5000 0.5292 0.7500; neighbours 2 O at 2.12 Å, 4 Cl at 2.47–2.50 Å
H ×8 at 0.5210 0.3102 0.5552; neighbours 1 O at 0.97 Å
H ×8 at 0.6764 0.3034 0.6185; neighbours 1 O at 0.97 Å
Cl ×4 at 0.7500 0.5000 0.8485; neighbours 2 Fe at 2.50 Å, 2 Cs at 3.56 Å
Cl ×8 at 0.5879 0.7730 0.6107; neighbours 1 Fe at 2.47 Å, 3 Cs at 3.44–3.62 Å
O ×8 at 0.5687 0.3138 0.6327; neighbours 2 H at 0.97 Å, 1 Fe at 2.12 Å, 2 Cs at 3.62–3.72 Å
Volume 179.0 Å³ per formula unit, formation energy -1.400 eV/atom

LaPtAl
Space group Pnma (No. 62), 12 atoms in the conventional cell
Cell: a = 7.230 Å, b = 4.496 Å, c = 7.882 Å
La ×4 at 0.5306 0.2500 0.3184; neighbours 6 Pt at 2.94–3.82 Å, 6 Al at 3.15–3.42 Å, 6 La at 3.67–4.50 Å
Al ×4 at 0.6429 0.2500 0.9329; neighbours 4 Pt at 2.61–2.74 Å, 6 La at 3.15–3.42 Å
Pt ×4 at 0.7845 0.2500 0.6104; neighbours 4 Al at 2.61–2.74 Å, 6 La at 2.94–3.82 Å
Volume 64.0 Å³ per formula unit, formation energy -1.019 eV/atom

HgRe3O9
Space group P6/mmm (No. 191), 13 atoms in the conventional cell
Cell: a = 7.303 Å, c = 3.740 Å
Re ×3 at 0.5000 0.0000 0.0000; neighbours 6 O at 1.87 Å
Hg ×1 at 0.0000 0.0000 0.5000
O ×6 at 0.7866 0.2134 0.0000; neighbours 2 Re at 1.88 Å
O ×3 at 0.5000 0.0000 0.5000; neighbours 2 Re at 1.87 Å
Volume 172.7 Å³ per formula unit, formation energy -1.397 eV/atom

CuInTe2
Space group I-42d (No. 122), 16 atoms in the conventional cell
Cell: a = 6.177 Å, c = 12.390 Å
In ×4 at 0.0000 0.0000 0.0000; neighbours 4 Te at 2.78 Å
Cu ×4 at 0.0000 0.0000 0.5000; neighbours 4 Te at 2.58 Å
Te ×8 at 0.7218 0.7500 0.1250; neighbours 2 Cu at 2.58 Å, 2 In at 2.78 Å
Volume 118.2 Å³ per formula unit, formation energy -0.376 eV/atom

AuCl4
Space group P-1 (No. 2), 10 atoms in the conventional cell
Cell: a = 7.113 Å, b = 7.139 Å, c = 7.275 Å, α = 63.51 °, β = 63.78 °, γ = 63.47 °
Au ×2 at 0.5927 0.9070 0.7502; neighbours 4 Cl at 2.25–2.32 Å
Cl ×2 at 0.0458 0.1693 0.4714; neighbours 1 Au at 2.32 Å
Cl ×2 at 0.7591 0.0148 0.0356; neighbours 1 Au at 2.25 Å
Cl ×2 at 0.6705 0.5449 0.9712; neighbours 1 Au at 2.32 Å
Cl ×2 at 0.5130 0.2595 0.5366; neighbours 1 Au at 2.25 Å
Volume 141.0 Å³ per formula unit, formation energy -0.066 eV/atom

Mg3Zn
Space group P6_3/mmc (No. 194), 8 atoms in the conventional cell
Cell: a = 6.141 Å, c = 4.892 Å
Mg ×6 at 0.8293 0.1707 0.2500; neighbours 4 Zn at 3.00–3.07 Å, 8 Mg at 3.00–3.15 Å
Zn ×2 at 0.3333 0.6667 0.2500; neighbours 12 Mg at 3.00–3.07 Å
Volume 79.9 Å³ per formula unit, formation energy -0.016 eV/atom

Na3Mg4Nb2P3S6O36
Space group P3c1 (No. 158), 108 atoms in the conventional cell
Cell: a = 8.581 Å, c = 21.883 Å
Na ×2 at 0.6667 0.3333 0.4937; neighbours 6 O at 2.42–2.48 Å
Na ×2 at 0.3333 0.6667 0.8288; neighbours 6 O at 2.39–2.58 Å
Na ×2 at 0.0000 0.0000 0.1630; neighbours 6 O at 2.38–2.48 Å
Mg ×2 at 0.6667 0.3333 0.3537; neighbours 6 O at 1.99–2.03 Å
Mg ×2 at 0.6667 0.3333 0.6444; neighbours 6 O at 2.05–2.10 Å
Mg ×2 at 0.3333 0.6667 0.6878; neighbours 6 O at 2.00–2.07 Å
Mg ×2 at 0.0000 0.0000 0.0209; neighbours 6 O at 1.96–2.11 Å
Nb ×2 at 0.3333 0.6667 0.9768; neighbours 6 O at 1.93–1.98 Å
Nb ×2 at 0.0000 0.0000 0.3162; neighbours 6 O at 1.89–2.06 Å
P ×6 at 0.2965 0.0073 0.9207; neighbours 4 O at 1.47–1.60 Å
S ×6 at 0.9587 0.3317 0.2489; neighbours 4 O at 1.44–1.52 Å
S ×6 at 0.6260 0.6644 0.5855; neighbours 4 O at 1.44–1.53 Å
O ×6 at 0.8667 0.3365 0.3032; neighbours 1 S at 1.44 Å, 1 Mg at 2.03 Å
O ×6 at 0.4522 0.3128 0.6929; neighbours 1 S at 1.45 Å, 1 Mg at 2.05 Å
O ×6 at 0.5278 0.6616 0.6393; neighbours 1 S at 1.44 Å, 1 Mg at 2.00 Å
O ×6 at 0.1394 0.6542 0.0296; neighbours 1 S at 1.53 Å, 1 Nb at 1.98 Å
O ×6 at 0.2099 0.0313 0.9753; neighbours 1 P at 1.47 Å, 1 Mg at 1.96 Å
O ×6 at 0.8041 0.9800 0.3615; neighbours 1 P at 1.60 Å, 1 Nb at 1.89 Å
O ×6 at 0.6652 0.1498 0.4098; neighbours 1 P at 1.48 Å, 1 Mg at 1.99 Å, 1 Na at 2.42 Å
O ×6 at 0.6473 0.5070 0.5814; neighbours 1 S at 1.45 Å, 1 Mg at 2.10 Å, 1 Na at 2.48 Å
O ×6 at 0.3455 0.4866 0.7478; neighbours 1 S at 1.46 Å, 1 Mg at 2.07 Å, 1 Na at 2.39 Å
O ×6 at 0.2916 0.8209 0.9234; neighbours 1 P at 1.58 Å, 1 Nb at 1.93 Å, 1 Na at 2.58 Å
O ×6 at 0.0347 0.8314 0.0828; neighbours 1 S at 1.45 Å, 1 Mg at 2.11 Å, 1 Na at 2.38 Å
O ×6 at 0.9790 0.1654 0.2526; neighbours 1 S at 1.52 Å, 1 Nb at 2.06 Å, 1 Na at 2.48 Å
Volume 697.8 Å³ per formula unit, formation energy -2.307 eV/atom

Dy3Pd4
Space group R-3 (No. 148), 42 atoms in the conventional cell
Cell: a = 13.074 Å, c = 5.665 Å
Dy ×18 at 0.8303 0.0414 0.7651; neighbours 9 Pd at 2.83–3.29 Å, 9 Dy at 3.42–4.39 Å
Pd ×3 at 0.0000 0.0000 0.0000; neighbours 2 Pd at 2.83 Å, 6 Dy at 2.86 Å
Pd ×3 at 0.3333 0.6667 0.1667; neighbours 8 Pd at 2.83–3.47 Å, 6 Dy at 2.94 Å
Pd ×18 at 0.0520 0.2692 0.7203; neighbours 7 Dy at 2.83–3.29 Å, 4 Pd at 2.90–3.47 Å
Volume 139.8 Å³ per formula unit, formation energy -0.951 eV/atom